Crystal structure (computed, machine-learned potential, ±0.9 kcal/mol per atom)

### ZrU3S6
Space group Pmc2_1 (No. 26), 20 atoms in the conventional cell
Cell: a = 3.699 Å, b = 10.608 Å, c = 10.467 Å
Zr ×2 at 0.5000 0.2244 0.6947; neighbours 7 S at 2.66–2.75 Å
U ×2 at 0.0000 0.2511 0.3111; neighbours 8 S at 2.75–3.29 Å
U ×2 at 0.0000 0.9254 0.4773; neighbours 7 S at 2.72–2.84 Å
U ×2 at 0.5000 0.5586 0.5139; neighbours 7 S at 2.74–2.83 Å
S ×2 at 0.0000 0.0456 0.7192; neighbours 2 Zr at 2.66 Å, 3 U at 2.72–3.29 Å
S ×2 at 0.5000 0.4410 0.2810; neighbours 4 U at 2.74–2.80 Å
S ×2 at 0.0000 0.3642 0.5623; neighbours 2 Zr at 2.75 Å, 3 U at 2.82–2.89 Å
S ×2 at 0.5000 0.1197 0.4584; neighbours 1 Zr at 2.71 Å, 4 U at 2.78 Å
S ×2 at 0.5000 0.8015 0.6202; neighbours 5 U at 2.72–2.81 Å
S ×2 at 0.0000 0.6930 0.3619; neighbours 2 Zr at 2.69 Å, 3 U at 2.75–2.83 Å
Volume 205.4 Å³ per formula unit, formation energy -427 kcal/mol

* * *

Crystal structures (±0.03 eV/atom)

### VS2
Space group R-3m (No. 166), 9 atoms in the conventional cell
Cell: a = 3.169 Å, c = 17.708 Å
V ×3; neighbours 6 S at 2.35 Å
S ×6; neighbours 3 V at 2.35 Å
Volume 51.4 Å³ per formula unit, formation energy -0.936 eV/atom

---

### V3S5
Space group P-1 (No. 2), 16 atoms in the conventional cell
Cell: a = 5.660 Å, b = 6.650 Å, c = 7.887 Å, α = 108.75 °, β = 109.84 °, γ = 90.14 °
V ×2; neighbours 6 S at 2.26–2.50 Å
V ×1; neighbours 6 S at 2.36–2.38 Å
V ×2; neighbours 6 S at 2.29–2.50 Å
V ×1; neighbours 6 S at 2.37–2.40 Å
S ×2; neighbours 4 V at 2.27–2.38 Å
S ×2; neighbours 3 V at 2.26–2.47 Å
S ×2; neighbours 4 V at 2.39–2.45 Å
S ×2; neighbours 4 V at 2.30–2.50 Å
S ×2; neighbours 3 V at 2.28–2.50 Å
Volume 131.2 Å³ per formula unit, formation energy -1.043 eV/atom

---

### VS2
Space group R-3m (No. 166), 9 atoms in the conventional cell
Cell: a = 3.170 Å, c = 18.968 Å
V ×3; neighbours 6 S at 2.35 Å
S ×6; neighbours 3 V at 2.35 Å
Volume 55.0 Å³ per formula unit, formation energy -0.917 eV/atom

---

### V7S8
Space group P1 (No. 1), 15 atoms in the conventional cell
Cell: a = 5.745 Å, b = 6.594 Å, c = 6.629 Å, α = 119.75 °, β = 90.04 °, γ = 90.05 °
V ×1; neighbours 6 S at 2.27–2.50 Å
V ×1; neighbours 6 S at 2.33–2.49 Å, 1 V at 2.82 Å
V ×1; neighbours 6 S at 2.33–2.49 Å, 1 V at 2.76 Å
V ×1; neighbours 6 S at 2.34–2.49 Å, 2 V at 2.76–2.82 Å
V ×1; neighbours 6 S at 2.35–2.51 Å, 1 V at 2.75 Å
V ×1; neighbours 6 S at 2.35–2.51 Å, 2 V at 2.75–2.84 Å
V ×1; neighbours 6 S at 2.35–2.51 Å, 1 V at 2.84 Å
S ×1; neighbours 5 V at 2.36–2.51 Å
S ×1; neighbours 5 V at 2.35–2.51 Å
S ×1; neighbours 5 V at 2.35–2.49 Å
S ×1; neighbours 5 V at 2.27–2.42 Å
S ×1; neighbours 5 V at 2.32–2.47 Å
S ×1; neighbours 5 V at 2.42–2.50 Å
S ×1; neighbours 6 V at 2.33–2.51 Å
S ×1; neighbours 6 V at 2.35–2.49 Å
Volume 218.0 Å³ per formula unit, formation energy -1.132 eV/atom

---

### VS
Space group P6_3/mmc (No. 194), 4 atoms in the conventional cell
Cell: a = 3.507 Å, c = 5.788 Å
V ×2; neighbours 6 S at 2.49 Å
S ×2; neighbours 6 V at 2.49 Å
Volume 30.8 Å³ per formula unit, formation energy -1.049 eV/atom

---

### VS
Space group Pnma (No. 62), 8 atoms in the conventional cell
Cell: a = 5.839 Å, b = 3.256 Å, c = 5.777 Å
V ×4; neighbours 6 S at 2.35–2.50 Å, 2 V at 2.83 Å
S ×4; neighbours 6 V at 2.35–2.50 Å
Volume 27.5 Å³ per formula unit, formation energy -1.092 eV/atom

---

### V3S
Space group I-42m (No. 121), 32 atoms in the conventional cell
Cell: a = 9.417 Å, c = 4.569 Å
V ×8; neighbours 4 S at 2.33–3.07 Å, 7 V at 2.65–2.78 Å
V ×8; neighbours 4 S at 2.37–2.40 Å, 5 V at 2.68–2.86 Å
V ×8; neighbours 2 S at 2.38 Å, 8 V at 2.44–2.86 Å
S ×8; neighbours 10 V at 2.33–3.07 Å
Volume 50.6 Å³ per formula unit, formation energy -0.609 eV/atom

---

### VS2
Space group P6_3/mmc (No. 194), 6 atoms in the conventional cell
Cell: a = 3.154 Å, c = 11.847 Å
V ×2; neighbours 6 S at 2.35 Å
S ×4; neighbours 3 V at 2.35 Å
Volume 51.0 Å³ per formula unit, formation energy -0.940 eV/atom